# Crystal structures (calculated, ±0.7 kcal/mol per atom)

### Na9Mg2Nb4Si6P3O36
Space group P1 (No. 1), 120 atoms in the conventional cell
Cell: a = 8.865 Å, b = 12.642 Å, c = 15.365 Å, α = 65.74 °, β = 73.35 °, γ = 89.84 °
Na: neighbours 6 to 9 O at 2.23–3.05 Å
Mg: neighbours 6 O at 1.92–2.32 Å
Nb: neighbours 6 O at 1.84–2.17 Å
Si: neighbours 4 O at 1.54–1.70 Å
P: neighbours 4 O at 1.48–1.59 Å
O: neighbours 0 to 1 Si at 1.54–1.70 Å, 0 to 1 Nb at 1.84–2.17 Å, 0 to 3 Na at 2.23–3.05 Å, 0 to 1 Mg at 1.92–2.32 Å, 0 to 1 P at 1.48–1.59 Å
Volume 745.5 Å³ per formula unit, formation energy -3854 kcal/mol

### Na3MgNbSiP2O12
Space group Cc (No. 9), 80 atoms in the conventional cell
Cell: a = 15.321 Å, b = 8.850 Å, c = 8.765 Å, β = 124.73 °
Na ×4; neighbours 6 O at 2.23–2.69 Å
Na ×4; neighbours 7 O at 2.29–2.88 Å
Na ×4; neighbours 9 O at 2.35–2.99 Å
Mg ×4; neighbours 6 O at 1.89–2.21 Å
Nb ×4; neighbours 6 O at 1.91–2.10 Å
Si ×4; neighbours 4 O at 1.56–1.71 Å
P ×4; neighbours 4 O at 1.49–1.60 Å
P ×4; neighbours 4 O at 1.49–1.60 Å
O ×4; neighbours 1 Si at 1.58 Å, 1 Mg at 2.02 Å, 2 Na at 2.23–2.29 Å
O ×4; neighbours 1 P at 1.57 Å, 1 Nb at 2.10 Å, 3 Na at 2.45–2.69 Å
O ×4; neighbours 1 P at 1.60 Å, 1 Nb at 1.91 Å, 1 Na at 2.99 Å
O ×4; neighbours 1 P at 1.49 Å, 1 Mg at 2.05 Å, 1 Na at 2.35 Å
O ×4; neighbours 1 P at 1.50 Å, 1 Mg at 2.10 Å, 2 Na at 2.36–2.38 Å
O ×4; neighbours 1 Si at 1.67 Å, 1 Nb at 1.95 Å, 2 Na at 2.42–2.49 Å
O ×4; neighbours 1 P at 1.60 Å, 1 Nb at 1.97 Å, 2 Na at 2.82–2.88 Å
O ×4; neighbours 1 Si at 1.56 Å, 1 Mg at 1.89 Å, 1 Na at 2.82 Å
O ×4; neighbours 1 P at 1.49 Å, 1 Mg at 2.05 Å, 1 Na at 2.36 Å
O ×4; neighbours 1 Si at 1.71 Å, 1 Nb at 1.92 Å, 2 Na at 2.43–2.92 Å
O ×4; neighbours 1 P at 1.51 Å, 1 Mg at 2.21 Å, 3 Na at 2.38–2.54 Å
O ×4; neighbours 1 P at 1.55 Å, 1 Nb at 2.06 Å, 2 Na at 2.33–2.62 Å
Volume 244.2 Å³ per formula unit, formation energy -1254 kcal/mol